# Crystal structure (computed, ±0.05 eV per atom)

Nd2Sn5
Space group Cmmm (No. 65), 28 atoms in the conventional cell
Cell: a = 4.511 Å, b = 35.165 Å, c = 4.589 Å
Nd ×4 at 0.0000 0.5690 0.0000; neighbours 12 Sn at 3.22–3.35 Å, 6 Nd at 4.51–4.85 Å
Nd ×4 at 0.0000 0.7030 0.0000; neighbours 10 Sn at 3.21–3.50 Å, 7 Nd at 4.00–4.71 Å
Sn ×4 at 0.0000 0.8620 0.0000; neighbours 4 Nd at 3.21–3.31 Å, 6 Sn at 3.22–3.29 Å
Sn ×4 at 0.0000 0.7783 0.5000; neighbours 2 Sn at 3.01 Å, 6 Nd at 3.28–3.50 Å
Sn ×2 at 0.5000 0.5000 0.0000; neighbours 8 Sn at 3.22–3.39 Å, 4 Nd at 3.31 Å
Sn ×4 at 0.0000 0.9289 0.5000; neighbours 4 Nd at 3.22 Å, 8 Sn at 3.27–3.39 Å
Sn ×4 at 0.0000 0.6383 0.5000; neighbours 6 Sn at 3.22–3.27 Å, 4 Nd at 3.23–3.35 Å
Sn ×2 at 0.0000 0.5000 0.5000; neighbours 8 Sn at 3.22–3.37 Å, 4 Nd at 3.34 Å
Volume 182.0 Å³ per formula unit, formation energy -4.84 eV per formula unit